Crystal structure (calculated, ±0.03 eV/atom)

### Y2TeS2
Space group Immm (No. 71), 10 atoms in the conventional cell
Cell: a = 4.155 Å, b = 5.324 Å, c = 13.337 Å
Y ×4 at 0.5000 0.0000 0.8338; neighbours 4 S at 2.70–2.72 Å, 2 Te at 3.04 Å
Te ×2 at 0.5000 0.5000 0.5000; neighbours 4 Y at 3.04 Å
S ×4 at 0.0000 0.0000 0.7021; neighbours 4 Y at 2.70–2.72 Å
Volume 147.5 Å³ per formula unit, formation energy -2.166 eV/atom

---

Crystal structures (±1.2 kcal/mol per atom)

### NaCa3
Space group Fm-3m (No. 225), 16 atoms in the conventional cell
Cell: a = 8.742 Å
Na ×4; neighbours 8 Ca at 3.79 Å
Ca ×8; neighbours 10 Ca at 3.79–4.37 Å, 4 Na at 3.79 Å
Ca ×4; neighbours 8 Ca at 3.79 Å
Volume 167.0 Å³ per formula unit, formation energy 7 kcal/mol

---

### MgCo2O5
Space group P-1 (No. 2), 16 atoms in the conventional cell
Cell: a = 2.955 Å, b = 4.902 Å, c = 11.258 Å, α = 87.73 °, β = 89.68 °, γ = 87.06 °
Mg ×2; neighbours 6 O at 2.03–2.18 Å
Co ×2; neighbours 5 O at 1.68–1.96 Å
Co ×2; neighbours 6 O at 1.82–1.93 Å
O ×2; neighbours 2 Co at 1.87 Å, 2 Mg at 2.03 Å
O ×2; neighbours 3 Co at 1.86–1.96 Å, 1 Mg at 2.18 Å
O ×2; neighbours 3 Co at 1.85–1.93 Å
O ×2; neighbours 2 Co at 1.82–1.91 Å, 1 Mg at 2.06 Å
O ×2; neighbours 1 Co at 1.68 Å, 2 Mg at 2.04–2.07 Å
Volume 81.3 Å³ per formula unit, formation energy -252 kcal/mol

---

### NaPrHg2
Space group Fm-3m (No. 225), 16 atoms in the conventional cell
Cell: a = 7.346 Å
Na ×4; neighbours 8 Hg at 3.18 Å, 6 Pr at 3.67 Å
Pr ×4; neighbours 8 Hg at 3.18 Å, 6 Na at 3.67 Å
Hg ×8; neighbours 4 Pr at 3.18 Å, 4 Na at 3.18 Å
Volume 99.1 Å³ per formula unit, formation energy -42 kcal/mol

---

### Pr4Se3O10F6
Space group C2/c (No. 15), 92 atoms in the conventional cell
Cell: a = 22.100 Å, b = 7.057 Å, c = 8.291 Å, β = 99.31 °
Pr ×8; neighbours 7 F at 2.35–3.15 Å, 4 O at 2.44–2.78 Å
Pr ×8; neighbours 4 F at 2.38–2.85 Å, 6 O at 2.39–2.70 Å
Se ×8; neighbours 3 O at 1.68–1.72 Å
Se ×4; neighbours 4 O at 1.63 Å
O ×8; neighbours 1 Se at 1.65 Å, 2 Pr at 2.55–2.70 Å
O ×8; neighbours 1 Se at 1.63 Å, 1 Pr at 2.66 Å
O ×8; neighbours 1 Se at 1.72 Å, 3 Pr at 2.50–2.78 Å
O ×8; neighbours 1 Se at 1.71 Å, 2 Pr at 2.44–2.48 Å
O ×8; neighbours 1 Se at 1.68 Å, 2 Pr at 2.39–2.60 Å
F ×8; neighbours 3 Pr at 2.35–2.40 Å
F ×8; neighbours 4 Pr at 2.38–3.15 Å
F ×8; neighbours 4 Pr at 2.43–2.85 Å
Volume 319.0 Å³ per formula unit, formation energy -1514 kcal/mol

---

### NbNi3
Space group Fm-3m (No. 225), 16 atoms in the conventional cell
Cell: a = 5.828 Å
Nb ×4; neighbours 14 Ni at 2.52–2.91 Å
Ni ×4; neighbours 8 Ni at 2.52 Å, 6 Nb at 2.91 Å
Ni ×8; neighbours 4 Nb at 2.52 Å, 10 Ni at 2.52–2.91 Å
Volume 49.5 Å³ per formula unit, formation energy -14 kcal/mol

---

### SrCrF4
Space group C2/m (No. 12), 12 atoms in the conventional cell
Cell: a = 5.831 Å, b = 5.694 Å, c = 5.439 Å, β = 101.65 °
Sr ×2; neighbours 8 F at 2.45–2.52 Å
Cr ×2; neighbours 4 F at 1.97 Å
F ×8; neighbours 1 Cr at 1.97 Å, 2 Sr at 2.45–2.52 Å
Volume 88.4 Å³ per formula unit, formation energy -478 kcal/mol

---

### BaMgTi4O8
Space group P-31m (No. 162), 14 atoms in the conventional cell
Cell: a = 5.375 Å, c = 7.323 Å
Ba ×1; neighbours 12 O at 2.92–3.10 Å
Mg ×1; neighbours 6 O at 2.11 Å
Ti ×4; neighbours 4 O at 1.87–1.92 Å
O ×6; neighbours 2 Ti at 1.92 Å, 1 Mg at 2.11 Å, 1 Ba at 2.92 Å
O ×2; neighbours 2 Ti at 1.87 Å, 3 Ba at 3.10 Å
Volume 183.2 Å³ per formula unit, formation energy -930 kcal/mol

---

### WNCl3
Space group P-1 (No. 2), 20 atoms in the conventional cell
Cell: a = 7.721 Å, b = 8.105 Å, c = 9.084 Å, α = 98.57 °, β = 107.24 °, γ = 110.93 °
W ×2; neighbours 2 N at 1.71–2.07 Å, 4 Cl at 2.28–2.86 Å
W ×2; neighbours 2 N at 1.71–2.08 Å, 4 Cl at 2.26–2.77 Å
N ×2; neighbours 2 W at 1.71–2.08 Å
N ×2; neighbours 2 W at 1.71–2.07 Å
Cl ×2; neighbours 1 W at 2.28 Å
Cl ×2; neighbours 2 W at 2.34–2.86 Å
Cl ×2; neighbours 1 W at 2.28 Å
Cl ×2; neighbours 2 W at 2.40–2.77 Å
Cl ×2; neighbours 1 W at 2.26 Å
Cl ×2; neighbours 1 W at 2.27 Å
Volume 121.5 Å³ per formula unit, formation energy -87 kcal/mol